Crystal structures (computed, ±0.05 eV per atom)

Mo3C8N2S13
Space group P1 (No. 1), 26 atoms in the conventional cell
Cell: a = 5.787 Å, b = 9.423 Å, c = 9.895 Å, α = 109.29 °, β = 90.13 °, γ = 94.72 °
Mo ×1 at 0.3888 0.3190 0.8195; neighbours 7 S at 2.37–2.49 Å, 2 Mo at 2.69–2.70 Å
Mo ×1 at 0.3668 0.1668 0.5347; neighbours 7 S at 2.38–2.52 Å, 2 Mo at 2.70 Å
Mo ×1 at 0.4038 0.4726 0.6335; neighbours 7 S at 2.38–2.49 Å, 2 Mo at 2.69–2.71 Å
C ×1 at 0.0369 0.1427 0.0133; neighbours 2 C at 1.49 Å, 1 N at 1.55 Å, 1 S at 1.75 Å
C ×1 at 0.0680 0.9867 0.0102; neighbours 1 N at 1.47 Å, 3 C at 1.49–1.75 Å
C ×1 at 0.8027 0.0560 0.9937; neighbours 1 N at 1.44 Å, 3 C at 1.47–1.75 Å
C ×1 at 0.9288 0.9573 0.8753; neighbours 2 C at 1.47–1.49 Å
C ×1 at 0.0859 0.6292 0.2322; neighbours 1 N at 1.36 Å, 1 C at 1.59 Å
C ×1 at 0.0656 0.7711 0.3724; neighbours 2 C at 1.44–1.59 Å, 1 N at 1.51 Å, 1 S at 1.76 Å
C ×1 at 0.9552 0.5456 0.3535; neighbours 1 C at 1.42 Å, 1 N at 1.64 Å
C ×1 at 0.0834 0.6711 0.4546; neighbours 2 C at 1.42–1.44 Å, 1 S at 1.75 Å
S ×1 at 0.1581 0.3252 0.0333; neighbours 1 C at 1.75 Å, 1 S at 2.02 Å, 1 Mo at 2.49 Å
S ×1 at 0.1430 0.9465 0.3500; neighbours 1 C at 1.76 Å, 1 S at 2.03 Å, 1 Mo at 2.52 Å
S ×1 at 0.2123 0.6931 0.6213; neighbours 1 C at 1.75 Å, 1 S at 2.04 Å, 1 Mo at 2.47 Å
S ×1 at 0.5041 0.3234 0.0621; neighbours 1 S at 2.02 Å, 1 Mo at 2.48 Å
S ×1 at 0.4939 0.9570 0.3329; neighbours 1 S at 2.03 Å, 1 Mo at 2.46 Å
S ×1 at 0.5608 0.7039 0.5905; neighbours 1 S at 2.04 Å, 1 Mo at 2.46 Å
S ×1 at 0.0761 0.3174 0.6630; neighbours 3 Mo at 2.37 Å
S ×1 at 0.3878 0.5977 0.8975; neighbours 1 S at 2.03 Å, 2 Mo at 2.48 Å
S ×1 at 0.3320 0.0431 0.7205; neighbours 1 S at 2.03 Å, 2 Mo at 2.45–2.48 Å
S ×1 at 0.3373 0.3255 0.3798; neighbours 1 S at 2.03 Å, 2 Mo at 2.45–2.48 Å
S ×1 at 0.6907 0.5119 0.8227; neighbours 1 S at 2.03 Å, 2 Mo at 2.41 Å
S ×1 at 0.6511 0.1369 0.6973; neighbours 1 S at 2.03 Å, 2 Mo at 2.40 Å
S ×1 at 0.6570 0.3226 0.4634; neighbours 1 S at 2.03 Å, 2 Mo at 2.40 Å
N ×1 at 0.9282 0.0778 0.1254; neighbours 3 C at 1.44–1.55 Å
N ×1 at 0.8722 0.6665 0.2808; neighbours 3 C at 1.36–1.64 Å
Volume 507.3 Å³ per formula unit, formation energy 15.62 eV per formula unit

Tl4MoC8N8
Space group C2/c (No. 15), 168 atoms in the conventional cell
Cell: a = 30.616 Å, b = 7.247 Å, c = 16.022 Å, β = 121.28 °
Tl ×8 at 0.4379 0.7643 0.2397; neighbours 6 N at 2.73–3.18 Å
Tl ×8 at 0.3140 0.3412 0.2160; neighbours 3 N at 2.71–2.97 Å
Tl ×8 at 0.7502 0.7171 0.6136; neighbours 6 N at 2.75–3.19 Å
Tl ×8 at 0.4627 0.2699 0.4410; neighbours 5 N at 2.71–3.19 Å
Mo ×8 at 0.3776 0.7601 0.5175; neighbours 8 C at 2.14–2.16 Å
C ×8 at 0.5977 0.2022 0.3314; neighbours 1 N at 1.17 Å, 1 Mo at 2.15 Å
C ×8 at 0.6819 0.1075 0.4709; neighbours 1 N at 1.17 Å, 1 Mo at 2.15 Å
C ×8 at 0.5586 0.5731 0.9084; neighbours 1 N at 1.17 Å, 1 Mo at 2.16 Å
C ×8 at 0.8096 0.8269 0.8862; neighbours 1 N at 1.17 Å, 1 Mo at 2.15 Å
C ×8 at 0.5562 0.9330 0.9267; neighbours 1 N at 1.17 Å, 1 Mo at 2.15 Å
C ×8 at 0.6019 0.3288 0.5850; neighbours 1 N at 1.17 Å, 1 Mo at 2.14 Å
C ×8 at 0.8580 0.4950 0.9281; neighbours 1 N at 1.17 Å, 1 Mo at 2.16 Å
C ×8 at 0.6517 0.4810 0.4502; neighbours 1 N at 1.17 Å, 1 Mo at 2.15 Å
N ×8 at 0.7146 0.0399 0.4642; neighbours 1 C at 1.17 Å, 2 Tl at 2.75–3.11 Å
N ×8 at 0.4112 0.8152 0.7485; neighbours 1 C at 1.17 Å, 3 Tl at 2.71–3.18 Å
N ×8 at 0.1507 0.6388 0.1186; neighbours 1 C at 1.17 Å, 1 Tl at 2.71 Å
N ×8 at 0.5230 0.5239 0.3702; neighbours 1 C at 1.17 Å, 3 Tl at 2.92–3.19 Å
N ×8 at 0.0927 0.1142 0.1426; neighbours 1 C at 1.17 Å, 2 Tl at 2.73–2.92 Å
N ×8 at 0.6681 0.6082 0.4301; neighbours 1 C at 1.17 Å, 3 Tl at 2.81–3.19 Å
N ×8 at 0.7729 0.8823 0.8162; neighbours 1 C at 1.17 Å, 3 Tl at 2.91–3.18 Å
N ×8 at 0.4810 0.0209 0.6029; neighbours 1 C at 1.17 Å, 3 Tl at 2.91–3.03 Å
Volume 379.8 Å³ per formula unit, formation energy 6.79 eV per formula unit

NbMoC2
Space group R-3m (No. 166), 12 atoms in the conventional cell
Cell: a = 3.122 Å, c = 15.159 Å
Nb ×3 at 0.0000 0.0000 0.0000; neighbours 6 C at 2.21 Å, 6 Mo at 3.10 Å, 6 Nb at 3.12 Å
Mo ×3 at 0.3333 0.6667 0.1667; neighbours 6 C at 2.20 Å, 6 Nb at 3.10 Å, 6 Mo at 3.12 Å
C ×6 at 0.0000 0.0000 0.2493; neighbours 3 Mo at 2.20 Å, 3 Nb at 2.21 Å
Volume 42.6 Å³ per formula unit, formation energy -1.11 eV per formula unit